## Relaxed crystal structures (computed, from a machine-learned potential, ±0.05 eV per atom)

Ba2SnO16
Space group P-1 (No. 2), 19 atoms in the conventional cell
Cell: a = 6.429 Å, b = 6.753 Å, c = 7.696 Å, α = 99.57 °, β = 105.85 °, γ = 111.32 °
Ba ×2 at 0.3080 0.6695 0.2470; neighbours 13 O at 2.53–3.59 Å
Sn ×1 at 0.0000 0.0000 0.0000; neighbours 6 O at 1.91–2.26 Å
O ×2 at 0.7002 0.8986 0.7341; neighbours 1 O at 1.32 Å, 1 Sn at 2.19 Å, 2 Ba at 2.92–3.59 Å
O ×2 at 0.8172 0.5342 0.3084; neighbours 1 O at 1.20 Å, 1 Ba at 3.14 Å
O ×2 at 0.9859 0.7100 0.9835; neighbours 1 Sn at 1.91 Å, 2 Ba at 2.53–2.60 Å
O ×2 at 0.7489 0.0751 0.4414; neighbours 1 O at 1.30 Å, 2 Ba at 2.90 Å
O ×2 at 0.7473 0.9268 0.1596; neighbours 1 O at 1.40 Å, 1 Sn at 2.26 Å, 1 Ba at 3.05 Å
O ×2 at 0.6195 0.6991 0.6152; neighbours 1 O at 1.32 Å, 2 Ba at 2.92–3.00 Å
O ×2 at 0.1653 0.8806 0.6891; neighbours 2 O at 1.30–1.40 Å, 1 Ba at 3.47 Å
O ×2 at 0.6496 0.4436 0.1608; neighbours 1 O at 1.20 Å, 2 Ba at 3.21–3.24 Å
Volume 286.0 Å³ per formula unit, formation energy -15.26 eV per formula unit

---

Ni2FeTi3P6O24
Space group R3 (No. 146), 108 atoms in the conventional cell
Cell: a = 8.522 Å, c = 20.259 Å
Ti ×3 at 0.3333 0.6667 0.8091; neighbours 6 O at 1.87–2.02 Å
Ti ×3 at 0.3333 0.6667 0.0211; neighbours 6 O at 1.85–2.00 Å
Ti ×3 at 0.3333 0.6667 0.3125; neighbours 6 O at 1.85–2.06 Å
Fe ×3 at 0.3333 0.6667 0.5246; neighbours 6 O at 1.98–2.11 Å
Ni ×3 at 0.3333 0.6667 0.6645; neighbours 6 O at 2.09–2.13 Å
Ni ×3 at 0.3333 0.6667 0.1653; neighbours 6 O at 2.12–2.14 Å
P ×9 at 0.2938 0.2975 0.2496; neighbours 4 O at 1.51–1.54 Å
P ×9 at 0.6678 0.6318 0.0851; neighbours 4 O at 1.48–1.55 Å
O ×9 at 0.3620 0.4950 0.9755; neighbours 1 P at 1.53 Å, 1 Ti at 1.85 Å
O ×9 at 0.8378 0.8197 0.0738; neighbours 1 P at 1.55 Å, 1 Ti at 2.02 Å, 1 Ni at 2.13 Å
O ×9 at 0.6705 0.5422 0.1473; neighbours 1 P at 1.48 Å, 1 Fe at 1.98 Å
O ×9 at 0.5024 0.6608 0.0883; neighbours 1 P at 1.55 Å, 1 Ti at 2.00 Å, 1 Ni at 2.14 Å
O ×9 at 0.1919 0.1900 0.1878; neighbours 1 P at 1.54 Å, 1 Ti at 1.87 Å
O ×9 at 0.4739 0.3090 0.2620; neighbours 1 P at 1.51 Å, 1 Ni at 2.09 Å, 1 Fe at 2.11 Å
O ×9 at 0.3158 0.4872 0.2411; neighbours 1 P at 1.54 Å, 1 Ti at 2.06 Å, 1 Ni at 2.12 Å
O ×9 at 0.5258 0.6730 0.3572; neighbours 1 P at 1.55 Å, 1 Ti at 1.85 Å
Volume 424.7 Å³ per formula unit, formation energy -91.27 eV per formula unit
Same arrangement of atoms: Mn2FeTi3P6O24, CoMn2V3P6O24, Ni2CrV3P6O24, Cu2Ti3VP6O24

---

MgCu2Ga4O8
Space group P1 (No. 1), 15 atoms in the conventional cell
Cell: a = 5.699 Å, b = 6.007 Å, c = 6.270 Å, α = 62.84 °, β = 66.04 °, γ = 87.28 °
Mg ×1 at 0.5439 0.9352 0.0251; neighbours 5 O at 1.95–2.10 Å
Ga ×1 at 0.0501 0.9267 0.0119; neighbours 5 O at 1.89–1.97 Å
Ga ×1 at 0.4671 0.7782 0.6886; neighbours 5 O at 1.86–2.15 Å
Ga ×1 at 0.8861 0.4605 0.8988; neighbours 4 O at 1.80–1.94 Å
Ga ×1 at 0.0343 0.9332 0.4994; neighbours 5 O at 1.82–2.06 Å
Cu ×1 at 0.2686 0.3965 0.3582; neighbours 2 O at 1.88–1.90 Å
Cu ×1 at 0.7365 0.3844 0.4015; neighbours 2 O at 1.85–1.88 Å
O ×1 at 0.2253 0.6365 0.6289; neighbours 3 Ga at 1.89–2.06 Å
O ×1 at 0.7126 0.0447 0.6313; neighbours 1 Cu at 1.85 Å, 2 Ga at 1.91–1.98 Å, 1 Mg at 2.03 Å
O ×1 at 0.7694 0.6268 0.6274; neighbours 3 Ga at 1.89–2.06 Å
O ×1 at 0.2941 0.6860 0.0485; neighbours 2 Ga at 1.86–1.96 Å, 1 Cu at 1.88 Å, 1 Mg at 2.03 Å
O ×1 at 0.2212 0.0613 0.6321; neighbours 1 Cu at 1.90 Å, 3 Ga at 1.93–2.15 Å
O ×1 at 0.7806 0.1222 0.0632; neighbours 2 Ga at 1.80–1.90 Å, 1 Mg at 1.95 Å
O ×1 at 0.7957 0.6688 0.0735; neighbours 1 Cu at 1.88 Å, 2 Ga at 1.94–1.97 Å, 1 Mg at 2.10 Å
O ×1 at 0.2146 0.0682 0.1410; neighbours 2 Ga at 1.82–1.89 Å, 1 Mg at 1.99 Å
Volume 172.0 Å³ per formula unit, formation energy -28.05 eV per formula unit

---

C
Space group P2_1 (No. 4), 52 atoms in the conventional cell
Cell: a = 3.506 Å, b = 15.436 Å, c = 8.710 Å, β = 90.96 °
C ×2 at 0.9291 0.2687 0.4927; neighbours 3 C at 1.42–1.65 Å
C ×2 at 0.6575 0.1945 0.0807; neighbours 3 C at 1.43–1.46 Å
C ×2 at 0.1665 0.6961 0.4154; neighbours 3 C at 1.42–1.49 Å
C ×2 at 0.3645 0.7736 0.0073; neighbours 3 C at 1.40–1.45 Å
C ×2 at 0.0099 0.3716 0.4552; neighbours 3 C at 1.40–1.65 Å
C ×2 at 0.6633 0.1144 0.9975; neighbours 3 C at 1.43–1.48 Å
C ×2 at 0.2336 0.6144 0.5023; neighbours 3 C at 1.44–1.49 Å
C ×2 at 0.4247 0.8608 0.9524; neighbours 3 C at 1.39–1.62 Å
C ×2 at 0.1731 0.4538 0.5070; neighbours 3 C at 1.41–1.46 Å
C ×2 at 0.6259 0.0325 0.0838; neighbours 3 C at 1.41–1.48 Å
C ×2 at 0.2368 0.5336 0.4201; neighbours 3 C at 1.44–1.46 Å
C ×2 at 0.5598 0.9590 0.9912; neighbours 3 C at 1.41–1.62 Å
C ×2 at 0.2401 0.4621 0.6666; neighbours 3 C at 1.37–1.41 Å
C ×2 at 0.6643 0.0365 0.2513; neighbours 3 C at 1.39–1.46 Å
C ×2 at 0.3012 0.5370 0.2558; neighbours 3 C at 1.37–1.45 Å
C ×2 at 0.5543 0.9704 0.8285; neighbours 3 C at 1.37–1.43 Å
C ×2 at 0.0930 0.3954 0.7499; neighbours 2 C at 1.21–1.37 Å
C ×2 at 0.7070 0.1142 0.3330; neighbours 3 C at 1.40–1.45 Å
C ×2 at 0.2854 0.6145 0.1677; neighbours 3 C at 1.41–1.45 Å
C ×2 at 0.3728 0.8898 0.8022; neighbours 3 C at 1.37–1.41 Å
C ×2 at 0.8498 0.3424 0.7758; neighbours 2 C at 1.21–1.36 Å
C ×2 at 0.7086 0.1924 0.2470; neighbours 3 C at 1.37–1.46 Å
C ×2 at 0.2326 0.6920 0.2494; neighbours 3 C at 1.38–1.47 Å
C ×2 at 0.1571 0.8522 0.6878; neighbours 3 C at 1.37–1.41 Å
C ×2 at 0.7192 0.2667 0.8361; neighbours 3 C at 1.36–1.40 Å
C ×2 at 0.8330 0.2613 0.3329; neighbours 3 C at 1.37–1.43 Å
Volume 9.1 Å³ per formula unit, formation energy 0.54 eV per formula unit

---

Y3Ni6Al2
Space group Im-3m (No. 229), 44 atoms in the conventional cell
Cell: a = 8.904 Å
Y ×12 at 0.5000 0.5000 0.2074; neighbours 8 Ni at 2.79–2.99 Å, 4 Al at 3.17 Å, 5 Y at 3.68 Å
Al ×8 at 0.7500 0.7500 0.7500; neighbours 6 Ni at 2.46 Å, 6 Y at 3.17 Å
Ni ×24 at 0.6664 0.6664 0.0000; neighbours 2 Al at 2.46 Å, 6 Ni at 2.57–2.96 Å, 4 Y at 2.79–2.99 Å
Volume 176.5 Å³ per formula unit, formation energy -6.18 eV per formula unit
Same arrangement of atoms: Ho3Ni6Ga2, Sm3Ni6Si2, Tm3Ni6Ga2, Tm3Ni6Al2

---

Fe10O11
Space group P-1 (No. 2), 21 atoms in the conventional cell
Cell: a = 5.293 Å, b = 6.655 Å, c = 6.751 Å, α = 107.37 °, β = 97.40 °, γ = 105.03 °
Fe ×2 at 0.0889 0.3412 0.8253; neighbours 6 O at 2.06–2.25 Å
Fe ×2 at 0.5555 0.1793 0.9106; neighbours 6 O at 2.06–2.23 Å
Fe ×2 at 0.1691 0.7305 0.6430; neighbours 6 O at 1.99–2.11 Å
Fe ×2 at 0.6417 0.5483 0.7368; neighbours 6 O at 2.06–2.32 Å
Fe ×2 at 0.2706 0.0877 0.4369; neighbours 6 O at 2.02–2.22 Å
O ×2 at 0.1619 0.0432 0.7098; neighbours 5 Fe at 2.01–2.20 Å
O ×2 at 0.0651 0.6651 0.8952; neighbours 5 Fe at 1.99–2.18 Å
O ×1 at 0.5000 0.5000 0.0000; neighbours 6 Fe at 2.09–2.16 Å
O ×2 at 0.6889 0.2382 0.6277; neighbours 6 Fe at 2.07–2.23 Å
O ×2 at 0.2045 0.4101 0.5370; neighbours 6 Fe at 2.00–2.32 Å
O ×2 at 0.5558 0.8424 0.7949; neighbours 5 Fe at 2.00–2.18 Å
Volume 213.6 Å³ per formula unit, formation energy -30.10 eV per formula unit

---

Co2P2O7
Space group C2/m (No. 12), 22 atoms in the conventional cell
Cell: a = 6.480 Å, b = 8.299 Å, c = 4.467 Å, β = 102.94 °
Co ×4 at 0.0000 0.6896 0.0000; neighbours 6 O at 2.06–2.23 Å
P ×4 at 0.2809 0.5000 0.5924; neighbours 4 O at 1.52–1.56 Å
O ×2 at 0.0000 0.0000 0.5000; neighbours 2 P at 1.56 Å
O ×4 at 0.8784 0.5000 0.7138; neighbours 1 P at 1.52 Å, 2 Co at 2.07 Å
O ×8 at 0.7277 0.6522 0.2220; neighbours 1 P at 1.52 Å, 2 Co at 2.06–2.23 Å
Volume 117.1 Å³ per formula unit, formation energy -23.74 eV per formula unit

---

MgFeBO4
Space group Pnma (No. 62), 28 atoms in the conventional cell
Cell: a = 9.231 Å, b = 3.070 Å, c = 9.370 Å
Mg ×4 at 0.1030 0.2500 0.8148; neighbours 6 O at 1.99–2.14 Å
Fe ×4 at 0.1168 0.2500 0.4309; neighbours 6 O at 1.97–2.11 Å
B ×4 at 0.1671 0.2500 0.1286; neighbours 3 O at 1.33–1.40 Å
O ×4 at 0.2413 0.2500 0.9981; neighbours 1 B at 1.40 Å, 2 Fe at 2.11 Å, 1 Mg at 2.14 Å
O ×4 at 0.2464 0.2500 0.2553; neighbours 1 B at 1.39 Å, 1 Fe at 2.04 Å, 2 Mg at 2.14 Å
O ×4 at 0.5083 0.2500 0.8851; neighbours 3 Fe at 1.97–1.99 Å, 1 Mg at 2.07 Å
O ×4 at 0.0226 0.2500 0.1320; neighbours 1 B at 1.33 Å, 2 Mg at 1.99 Å
Volume 66.4 Å³ per formula unit, formation energy -17.67 eV per formula unit

---

## Relaxed crystal structures (±0.05 eV/atom)

### Cu3MnP4O16
Space group Pm (No. 6), 24 atoms in the conventional cell
Cell: a = 4.808 Å, b = 5.851 Å, c = 9.681 Å, β = 91.50 °
Mn ×1 at 0.9641 0.5000 0.7192
Cu ×1 at 0.1121 0.0000 0.3081
Cu ×1 at 0.4161 0.0000 0.7846
Cu ×1 at 0.6221 0.5000 0.1959
P ×1 at 0.0829 0.5000 0.3988
P ×1 at 0.4098 0.5000 0.8959
P ×1 at 0.5671 0.0000 0.1069
P ×1 at 0.9272 0.0000 0.5974
O ×1 at 0.1477 0.5000 0.5564
O ×2 at 0.2260 0.7031 0.3316
O ×1 at 0.2397 0.0000 0.6133
O ×1 at 0.2552 0.0000 0.1356
O ×2 at 0.2363 0.6942 0.8230
O ×1 at 0.3709 0.5000 0.0506
O ×1 at 0.6082 0.0000 0.9532
O ×2 at 0.7198 0.2016 0.1780
O ×1 at 0.7167 0.5000 0.8676
O ×1 at 0.7674 0.5000 0.3733
O ×2 at 0.7866 0.2111 0.6676
O ×1 at 0.8554 0.0000 0.4425
Volume 272.2 Å³ per formula unit, formation energy -1.778 eV/atom

### LiY2Rh
Space group Fm-3m (No. 225), 16 atoms in the conventional cell
Cell: a = 6.949 Å
Li ×4 at 0.0000 0.0000 0.0000
Y ×8 at 0.2500 0.7500 0.2500
Rh ×4 at 0.0000 0.0000 0.5000
Volume 83.9 Å³ per formula unit, formation energy -0.445 eV/atom
Same arrangement of atoms: Dy2CdIn, Er2PdCu, Na2TlSb, BeY2Ir

### Sm3Rh2Ge2
Space group Pbcm (No. 57), 28 atoms in the conventional cell
Cell: a = 5.577 Å, b = 7.897 Å, c = 13.286 Å
Sm ×8 at 0.6460 0.3952 0.0998
Sm ×4 at 0.1348 0.2556 0.2500
Ge ×4 at 0.6374 0.1070 0.2500
Ge ×4 at 0.1487 0.2500 0.0000
Rh ×8 at 0.8720 0.0367 0.0910
Volume 146.3 Å³ per formula unit, formation energy -0.968 eV/atom